Relaxed crystal structures (calculated, ±3 kJ/mol per atom)

### K2AgRhF6
Space group Fm-3m (No. 225), 40 atoms in the conventional cell
Cell: a = 8.583 Å
K ×8 at 0.7500 0.7500 0.7500; neighbours 12 F at 3.04 Å
Ag ×4 at 0.0000 0.0000 0.0000; neighbours 6 F at 2.33 Å
Rh ×4 at 0.0000 0.5000 0.0000; neighbours 6 F at 1.96 Å
F ×24 at 0.0000 0.0000 0.7283; neighbours 1 Rh at 1.96 Å, 1 Ag at 2.33 Å, 4 K at 3.04 Å
Volume 158.1 Å³ per formula unit, formation energy -2084 kJ/mol

### K2AgRuF6
Space group I4/mmm (No. 139), 20 atoms in the conventional cell
Cell: a = 6.090 Å, c = 8.686 Å
K ×4 at 0.0000 0.5000 0.7500; neighbours 12 F at 3.05–3.06 Å
Ag ×2 at 0.5000 0.5000 0.0000; neighbours 6 F at 2.33–2.34 Å
Ru ×2 at 0.5000 0.5000 0.5000; neighbours 6 F at 1.96–2.02 Å
F ×8 at 0.2722 0.7278 0.5000; neighbours 1 Ru at 1.96 Å, 1 Ag at 2.34 Å, 4 K at 3.06 Å
F ×4 at 0.5000 0.5000 0.7321; neighbours 1 Ru at 2.02 Å, 1 Ag at 2.33 Å, 4 K at 3.05 Å
Volume 161.1 Å³ per formula unit, formation energy -2072 kJ/mol

### K2AgSbF6
Space group Fm-3m (No. 225), 40 atoms in the conventional cell
Cell: a = 9.051 Å
K ×8 at 0.7500 0.2500 0.2500; neighbours 12 F at 3.20 Å
Ag ×4 at 0.5000 0.5000 0.0000; neighbours 6 F at 2.37 Å
Sb ×4 at 0.5000 0.5000 0.5000; neighbours 6 F at 2.16 Å
F ×24 at 0.5000 0.0000 0.2381; neighbours 1 Sb at 2.16 Å, 1 Ag at 2.37 Å, 4 K at 3.20 Å
Volume 185.4 Å³ per formula unit, formation energy -2211 kJ/mol